# Crystal structures (calculated, ±1.2 kcal/mol per atom)

### Sm2Se3
Space group I-42d (No. 122), 80 atoms in the conventional cell
Cell: a = 8.720 Å, c = 26.167 Å
Sm ×16 at 0.1339 0.2583 0.4604; neighbours 8 Se at 2.89–3.24 Å
Sm ×8 at 0.5000 0.0000 0.4163; neighbours 8 Se at 2.91–3.10 Å
Sm ×8 at 0.2500 0.6195 0.3750; neighbours 8 Se at 2.91–3.17 Å
Se ×16 at 0.8242 0.0707 0.4334; neighbours 6 Sm at 2.92–3.24 Å
Se ×16 at 0.4275 0.3194 0.3960; neighbours 5 Sm at 2.89–3.11 Å
Se ×16 at 0.3256 0.5797 0.2663; neighbours 5 Sm at 2.89–3.10 Å
Volume 124.4 Å³ per formula unit, formation energy -249 kcal/mol

---

### YbCoGe
Space group Pnma (No. 62), 12 atoms in the conventional cell
Cell: a = 6.805 Å, b = 4.171 Å, c = 7.114 Å
Yb ×4 at 0.5059 0.7500 0.6941; neighbours 6 Co at 2.84–3.32 Å, 6 Ge at 2.91–3.22 Å, 6 Yb at 3.46–4.17 Å
Co ×4 at 0.3480 0.7500 0.0642; neighbours 4 Ge at 2.43–2.55 Å, 6 Yb at 2.84–3.32 Å, 2 Co at 3.08 Å
Ge ×4 at 0.2049 0.7500 0.3951; neighbours 4 Co at 2.43–2.55 Å, 6 Yb at 2.91–3.22 Å
Volume 50.5 Å³ per formula unit, formation energy -38 kcal/mol

* * *

# Crystal structures (±0.05 eV per atom)

### V13O16
Space group Cmme (No. 67), 116 atoms in the conventional cell
Cell: a = 11.870 Å, b = 11.895 Å, c = 8.363 Å
V ×8 at 0.0000 0.8694 0.0041; neighbours 6 O at 2.03–2.13 Å, 1 V at 2.84 Å
V ×8 at 0.6267 0.7500 0.2595; neighbours 6 O at 2.03–2.12 Å
V ×16 at 0.1201 0.4980 0.7378; neighbours 6 O at 2.00–2.19 Å, 1 V at 2.85 Å
V ×8 at 0.2500 0.6251 0.5000; neighbours 6 O at 2.02–2.07 Å
V ×8 at 0.7500 0.8725 0.0000; neighbours 6 O at 2.08–2.14 Å
V ×4 at 0.0000 0.2500 0.6222; neighbours 4 O at 1.88 Å
O ×8 at 0.8775 0.0000 0.0000; neighbours 6 V at 2.13–2.19 Å
O ×8 at 0.1353 0.5000 0.5000; neighbours 4 V at 2.00–2.02 Å
O ×16 at 0.7548 0.8822 0.7469; neighbours 5 V at 2.06–2.12 Å
O ×8 at 0.0000 0.8750 0.7559; neighbours 5 V at 2.08–2.12 Å
O ×8 at 0.6254 0.7500 0.0123; neighbours 5 V at 2.06–2.08 Å
O ×8 at 0.0000 0.8785 0.2470; neighbours 4 V at 1.88–2.03 Å
O ×8 at 0.8662 0.7500 0.4985; neighbours 4 V at 1.88–2.03 Å
Volume 295.2 Å³ per formula unit, formation energy -67.40 eV per formula unit

### Cu3HgYSe4
Space group P-43m (No. 215), 9 atoms in the conventional cell
Cell: a = 5.977 Å
Y ×1 at 0.5000 0.5000 0.5000; neighbours 4 Se at 2.59 Å
Cu ×3 at 0.5000 0.0000 0.5000; neighbours 4 Se at 2.59 Å
Hg ×1 at 0.0000 0.0000 0.0000; neighbours 4 Se at 2.58 Å
Se ×4 at 0.7505 0.7505 0.7505; neighbours 1 Hg at 2.58 Å, 3 Cu at 2.59 Å, 1 Y at 2.59 Å
Volume 213.5 Å³ per formula unit, formation energy -5.25 eV per formula unit
Same arrangement of atoms: SrCu3ScSe4, Cu3PbInSe4, MgCu3NiSe4, BaCu3YSe4

### AgH20N5S6O9
Space group P2_1/c (No. 14), 164 atoms in the conventional cell
Cell: a = 9.987 Å, b = 10.759 Å, c = 15.764 Å, β = 93.23 °
Ag ×4 at 0.1725 0.9379 0.5407; neighbours 4 S at 2.56–2.70 Å
H ×4 at 0.1193 0.1197 0.7801; neighbours 1 N at 1.03 Å
H ×4 at 0.1173 0.0282 0.8667; neighbours 1 N at 1.02 Å
H ×4 at 0.0195 0.9940 0.7830; neighbours 1 N at 1.03 Å
H ×4 at 0.9869 0.1211 0.8418; neighbours 1 N at 1.02 Å
H ×4 at 0.4811 0.9258 0.8092; neighbours 1 N at 1.03 Å
H ×4 at 0.6077 0.9436 0.8848; neighbours 1 N at 1.03 Å
H ×4 at 0.6405 0.8981 0.7861; neighbours 1 N at 1.03 Å
H ×4 at 0.5620 0.8028 0.8510; neighbours 1 N at 1.02 Å
H ×4 at 0.5045 0.8667 0.6020; neighbours 1 N at 1.03 Å
H ×4 at 0.5265 0.7298 0.6527; neighbours 1 N at 1.03 Å
H ×4 at 0.6448 0.7838 0.5916; neighbours 1 N at 1.03 Å
H ×4 at 0.4942 0.7353 0.5469; neighbours 1 N at 1.03 Å
H ×4 at 0.1864 0.8305 0.3226; neighbours 1 N at 1.03 Å
H ×4 at 0.3107 0.7473 0.3682; neighbours 1 N at 1.03 Å
H ×4 at 0.3394 0.8359 0.2837; neighbours 1 N at 1.02 Å
H ×4 at 0.2481 0.7055 0.2726; neighbours 1 N at 1.02 Å
H ×4 at 0.9854 0.6941 0.4345; neighbours 1 N at 1.03 Å
H ×4 at 0.8751 0.7703 0.4923; neighbours 1 N at 1.03 Å
H ×4 at 0.8320 0.6368 0.4469; neighbours 1 N at 1.03 Å
H ×4 at 0.8495 0.7633 0.3852; neighbours 1 N at 1.03 Å
S ×4 at 0.0490 0.9645 0.3947; neighbours 1 S at 2.04 Å, 2 Ag at 2.56–2.70 Å
S ×4 at 0.2020 0.7161 0.5988; neighbours 1 S at 2.01 Å, 1 Ag at 2.57 Å
S ×4 at 0.3899 0.0562 0.5823; neighbours 1 S at 2.01 Å, 1 Ag at 2.57 Å
S ×4 at 0.1374 0.1076 0.3343; neighbours 3 O at 1.46 Å, 1 S at 2.04 Å
S ×4 at 0.2550 0.6151 0.4991; neighbours 3 O at 1.47 Å, 1 S at 2.01 Å
S ×4 at 0.3575 0.0830 0.7059; neighbours 3 O at 1.47 Å, 1 S at 2.01 Å
N ×4 at 0.0603 0.0672 0.8177; neighbours 4 H at 1.02 Å
N ×4 at 0.5724 0.8928 0.8329; neighbours 4 H at 1.02–1.03 Å
N ×4 at 0.5430 0.7783 0.5981; neighbours 4 H at 1.03 Å
N ×4 at 0.2705 0.7801 0.3108; neighbours 4 H at 1.02 Å
N ×4 at 0.8859 0.7172 0.4389; neighbours 4 H at 1.03 Å
O ×4 at 0.0396 0.1503 0.2681; neighbours 1 S at 1.46 Å
O ×4 at 0.2588 0.0568 0.2993; neighbours 1 S at 1.46 Å
O ×4 at 0.1715 0.2063 0.3963; neighbours 1 S at 1.47 Å
O ×4 at 0.1451 0.6159 0.4330; neighbours 1 S at 1.47 Å
O ×4 at 0.2820 0.4870 0.5278; neighbours 1 S at 1.47 Å
O ×4 at 0.3762 0.6697 0.4650; neighbours 1 S at 1.47 Å
O ×4 at 0.4812 0.1369 0.7465; neighbours 1 S at 1.48 Å
O ×4 at 0.3270 0.9650 0.7475; neighbours 1 S at 1.47 Å
O ×4 at 0.2467 0.1719 0.7106; neighbours 1 S at 1.47 Å
Volume 422.8 Å³ per formula unit, formation energy -30.73 eV per formula unit

### CaCuP2O7
Space group P2_1/c (No. 14), 44 atoms in the conventional cell
Cell: a = 5.194 Å, b = 8.022 Å, c = 13.212 Å, β = 111.68 °
Ca ×4 at 0.0116 0.6793 0.2237; neighbours 8 O at 2.39–2.87 Å
Cu ×4 at 0.6876 0.8598 0.3895; neighbours 5 O at 1.92–2.19 Å
P ×4 at 0.3276 0.7983 0.5158; neighbours 4 O at 1.50–1.60 Å
P ×4 at 0.5878 0.4727 0.3355; neighbours 4 O at 1.51–1.59 Å
O ×4 at 0.1153 0.8148 0.4028; neighbours 1 P at 1.50 Å, 1 Cu at 2.19 Å, 1 Ca at 2.48 Å
O ×4 at 0.6276 0.6653 0.0288; neighbours 1 P at 1.53 Å, 1 Cu at 1.99 Å, 1 Ca at 2.61 Å
O ×4 at 0.1797 0.9568 0.2063; neighbours 1 P at 1.51 Å, 2 Ca at 2.39–2.43 Å
O ×4 at 0.3113 0.8941 0.0458; neighbours 2 P at 1.59–1.60 Å
O ×4 at 0.5023 0.8503 0.8457; neighbours 1 P at 1.51 Å, 1 Cu at 1.92 Å, 1 Ca at 2.47 Å
O ×4 at 0.2520 0.8973 0.6001; neighbours 1 P at 1.53 Å, 1 Cu at 1.97 Å, 1 Ca at 2.47 Å
O ×4 at 0.6712 0.6228 0.7344; neighbours 1 P at 1.53 Å, 1 Cu at 2.02 Å, 2 Ca at 2.42–2.87 Å
Volume 127.9 Å³ per formula unit, formation energy -28.16 eV per formula unit